## Crystal structures (calculated, ±1.2 kcal/mol per atom)

Y8Co5
Space group P2_1/c (No. 14), 52 atoms in the conventional cell
Cell: a = 7.044 Å, b = 7.238 Å, c = 24.049 Å, β = 102.12 °
Y ×4 at 0.3583 0.6861 0.4634; neighbours 4 Co at 2.76–3.17 Å, 11 Y at 3.49–3.91 Å
Y ×4 at 0.4719 0.6698 0.3231; neighbours 5 Co at 2.75–2.98 Å, 10 Y at 3.46–3.91 Å
Y ×4 at 0.3119 0.3147 0.7983; neighbours 6 Co at 2.88–3.16 Å, 10 Y at 3.57–3.91 Å
Y ×4 at 0.2122 0.3337 0.9412; neighbours 4 Co at 2.77–2.86 Å, 11 Y at 3.56–4.01 Å
Y ×4 at 0.0022 0.6846 0.8361; neighbours 5 Co at 2.81–3.46 Å, 11 Y at 3.48–3.89 Å
Y ×4 at 0.1836 0.6821 0.6963; neighbours 6 Co at 2.80–3.71 Å, 11 Y at 3.46–4.01 Å
Y ×4 at 0.6865 0.4586 0.9148; neighbours 4 Co at 2.83–3.18 Å, 11 Y at 3.58–3.92 Å
Y ×4 at 0.1414 0.4733 0.5644; neighbours 4 Co at 2.74–3.43 Å, 11 Y at 3.33–3.92 Å
Co ×4 at 0.0245 0.6428 0.9806; neighbours 1 Co at 2.32 Å, 8 Y at 2.76–3.46 Å
Co ×4 at 0.8327 0.5315 0.6320; neighbours 2 Co at 2.35–2.48 Å, 7 Y at 2.78–3.01 Å
Co ×4 at 0.6402 0.5300 0.7824; neighbours 1 Co at 2.40 Å, 8 Y at 2.75–3.61 Å
Co ×4 at 0.0969 0.5297 0.2644; neighbours 2 Co at 2.40–2.48 Å, 7 Y at 2.80–3.16 Å
Co ×4 at 0.4910 0.3844 0.4048; neighbours 1 Co at 2.35 Å, 8 Y at 2.74–3.71 Å
Volume 299.7 Å³ per formula unit, formation energy -49 kcal/mol

YCo2
Space group Fd-3m (No. 227), 24 atoms in the conventional cell, origin choice 2
Cell: a = 7.202 Å
Y ×8 at 0.6250 0.1250 0.1250; neighbours 12 Co at 2.99 Å, 4 Y at 3.12 Å
Co ×16 at 0.0000 0.5000 0.5000; neighbours 6 Co at 2.55 Å, 6 Y at 2.99 Å
Volume 46.7 Å³ per formula unit, formation energy -13 kcal/mol

Y3Co
Space group P2_12_12_1 (No. 19), 16 atoms in the conventional cell
Cell: a = 6.336 Å, b = 7.008 Å, c = 9.379 Å
Y ×4 at 0.1145 0.5423 0.2522; neighbours 3 Co at 2.68–3.92 Å, 12 Y at 3.45–4.05 Å
Y ×4 at 0.5582 0.6832 0.0669; neighbours 3 Co at 2.75–3.51 Å, 11 Y at 3.45–4.05 Å
Y ×4 at 0.4107 0.1724 0.0664; neighbours 3 Co at 2.84–3.11 Å, 11 Y at 3.45–3.85 Å
Co ×4 at 0.2905 0.8898 0.2678; neighbours 9 Y at 2.68–3.92 Å
Volume 104.1 Å³ per formula unit, formation energy -12 kcal/mol

YCo5
Space group P6/mmm (No. 191), 6 atoms in the conventional cell
Cell: a = 4.932 Å, c = 3.936 Å
Y ×1 at 0.0000 0.0000 0.0000; neighbours 18 Co at 2.85–3.16 Å, 2 Y at 3.94 Å
Co ×2 at 0.3333 0.6667 0.0000; neighbours 9 Co at 2.43–2.85 Å, 3 Y at 2.85 Å
Co ×3 at 0.5000 0.0000 0.5000; neighbours 8 Co at 2.43–2.47 Å, 4 Y at 3.16 Å
Volume 82.9 Å³ per formula unit, formation energy -16 kcal/mol

Y3Co
Space group Pnma (No. 62), 16 atoms in the conventional cell
Cell: a = 7.016 Å, b = 9.336 Å, c = 6.350 Å
Y ×8 at 0.1763 0.0654 0.8239; neighbours 3 Co at 2.79–3.28 Å, 11 Y at 3.45–3.97 Å
Y ×4 at 0.0422 0.2500 0.3672; neighbours 3 Co at 2.67–3.92 Å, 12 Y at 3.50–3.97 Å
Co ×4 at 0.3898 0.2500 0.5384; neighbours 9 Y at 2.67–3.92 Å
Volume 104.0 Å³ per formula unit, formation energy -12 kcal/mol

Y4Co3
Space group P-3 (No. 147), 21 atoms in the conventional cell
Cell: a = 11.293 Å, c = 4.109 Å
Y ×6 at 0.2470 0.0233 0.2489; neighbours 5 Co at 2.83–4.07 Å, 12 Y at 3.36–4.62 Å
Y ×6 at 0.8657 0.4854 0.2516; neighbours 7 Co at 2.89–3.03 Å, 10 Y at 3.51–4.11 Å
Co ×2 at 0.3333 0.6667 0.2464; neighbours 3 Co at 2.32 Å, 6 Y at 2.89 Å
Co ×6 at 0.5596 0.8409 0.2511; neighbours 1 Co at 2.32 Å, 8 Y at 2.83–3.07 Å
Co ×1 at 0.0000 0.0000 0.5000; neighbours 12 Y at 2.86–4.07 Å
Volume 151.3 Å³ per formula unit, formation energy -24 kcal/mol

---

## Polymorphs of Co2YS4 (±7 meV/atom)

A) C2/c, 124.2 Å³ per formula unit, relative energy 67 meV/atom; a = 7.636 Å, b = 11.646 Å, c = 6.678 Å, β = 123.2 °
   Y (0.500, 0.385, 0.750): 8 S at 2.64–3.04 Å
   Co (0.750, 0.750, 0.000): 6 S at 2.30–2.33 Å
   Co (0.000, 0.500, 0.500): 6 S at 2.29–2.75 Å
   S (0.732, 0.447, 0.540): 3 Co at 2.29–2.67 Å, 2 Y at 2.64–2.89 Å
   S (0.415, 0.770, 0.913): 3 Co at 2.30–2.75 Å, 2 Y at 2.67–3.04 Å

B) Imma, 133.9 Å³ per formula unit, relative energy 0 meV/atom; a = 7.051 Å, b = 7.617 Å, c = 9.972 Å
   Y (0.000, 0.000, 0.000): 6 S at 2.65–2.67 Å
   Co (0.750, 0.250, 0.750): 6 S at 2.34–2.36 Å
   Co (0.500, 0.000, 0.000): 6 S at 2.39–2.53 Å
   S (0.000, 0.951, 0.263): 3 Co at 2.34–2.39 Å, 1 Y at 2.65 Å
   S (0.735, 0.250, 0.986): 3 Co at 2.36–2.53 Å, 2 Y at 2.67 Å

---

## Polymorphs of YCo3 (±0.6 kcal/mol)

a) R-3m, 58.5 Å³ per formula unit, relative energy 0.0 kcal/mol; a = 5.006 Å, c = 24.268 Å
   Y (0.333, 0.667, 0.807): 12 Co at 2.88–3.08 Å, 4 Y at 3.16–3.40 Å
   Y (0.000, 0.000, 0.000): 18 Co at 2.89–3.18 Å, 2 Y at 3.40 Å
   Co (0.834, 0.166, 0.748): 7 Co at 2.44–2.53 Å, 5 Y at 2.88–3.18 Å
   Co (0.667, 0.333, 0.833): 6 Co at 2.53 Å, 6 Y at 2.96 Å
   Co (0.667, 0.333, 1.000): 9 Co at 2.44–2.89 Å, 3 Y at 2.89 Å

b) P6_3/mmc, 58.6 Å³ per formula unit, relative energy 0.0 kcal/mol; a = 5.007 Å, c = 16.187 Å
   Y (0.667, 0.333, 0.460): 12 Co at 2.89–3.08 Å, 4 Y at 3.16–3.41 Å
   Y (0.667, 0.333, 0.250): 18 Co at 2.89–3.19 Å, 2 Y at 3.41 Å
   Co (0.833, 0.667, 0.872): 7 Co at 2.44–2.53 Å, 5 Y at 2.89–3.19 Å
   Co (0.667, 0.333, 0.750): 9 Co at 2.44–2.89 Å, 3 Y at 2.89 Å
   Co (0.000, 0.000, 0.750): 9 Co at 2.44–2.89 Å, 3 Y at 2.89 Å
   Co (0.000, 0.000, 0.000): 6 Co at 2.53 Å, 6 Y at 2.96 Å

---

## Polymorphs of CoYO3 (±7 meV/atom)

1) P6_3cm, 60.6 Å³ per formula unit, energy above the lowest 119 meV/atom
   Y: 7 O at 2.24–2.42 Å
   Y: 7 O at 2.25–2.34 Å
   Co: 5 O at 1.84–2.04 Å
   O: 3 Co at 2.03 Å, 1 Y at 2.42 Å
   O: 3 Co at 2.04 Å, 1 Y at 2.34 Å
   O: 1 Co at 1.84 Å, 3 Y at 2.30 Å
   O: 1 Co at 1.88 Å, 3 Y at 2.24 Å

2) Pm-3m, 49.9 Å³ per formula unit, energy above the lowest 243 meV/atom
   Y: 12 O at 2.60 Å
   Co: 6 O at 1.84 Å
   O: 2 Co at 1.84 Å, 4 Y at 2.60 Å

3) P6_3/mmc, 61.0 Å³ per formula unit, energy above the lowest 139 meV/atom
   Y: 8 O at 2.26–2.81 Å
   Co: 5 O at 1.85–2.05 Å
   O: 1 Co at 1.85 Å, 3 Y at 2.26 Å
   O: 3 Co at 2.05 Å, 2 Y at 2.81 Å

4) Pnma, 50.7 Å³ per formula unit, energy above the lowest 0 meV/atom
   Y: 9 O at 2.21–3.01 Å
   Co: 6 O at 1.91–1.94 Å
   O: 2 Co at 1.94 Å, 3 Y at 2.26–2.54 Å
   O: 2 Co at 1.91 Å, 3 Y at 2.21–3.01 Å

---

## Polymorphs of YCo

a) R-3m, 44.7 Å³ per formula unit, relative energy 48 meV/atom
   Y: 6 Co at 2.88–2.92 Å, 10 Y at 3.67–3.89 Å
   Co: 3 Co at 2.25 Å, 6 Y at 2.88–2.92 Å
b) Cmcm, 40.8 Å³ per formula unit, relative energy 0 meV/atom
   Y: 7 Co at 2.91–3.07 Å, 10 Y at 3.55–4.08 Å
   Co: 2 Co at 2.27 Å, 7 Y at 2.91–3.07 Å

---

## Polymorphs of Y2Co3Si5

1) C2/c, 146.8 Å³ per formula unit, relative energy 0 meV/atom
   Y: 10 Si at 2.85–3.15 Å, 7 Co at 2.94–3.38 Å, 4 Y at 3.78–4.13 Å
   Co: 5 Si at 2.25–2.36 Å, 5 Y at 2.94–3.38 Å, 1 Co at 3.00 Å
   Co: 6 Si at 2.34–2.64 Å, 2 Co at 2.74 Å, 4 Y at 3.20–3.30 Å
   Si: 3 Co at 2.28–2.38 Å, 2 Si at 2.48–2.50 Å, 4 Y at 2.85–3.08 Å
   Si: 3 Co at 2.25–2.40 Å, 2 Si at 2.48 Å, 4 Y at 2.96–3.15 Å
   Si: 4 Co at 2.28–2.32 Å, 4 Y at 2.91–3.13 Å
   Si: 3 Co at 2.36–2.64 Å, 2 Si at 2.50 Å, 4 Y at 2.97–3.08 Å
2) Ibam, 147.1 Å³ per formula unit, relative energy 6 meV/atom
   Y: 10 Si at 2.83–3.07 Å, 7 Co at 2.98–3.31 Å, 4 Y at 3.80–4.10 Å
   Co: 6 Si at 2.34–2.53 Å, 2 Co at 2.75 Å, 4 Y at 3.26 Å
   Co: 5 Si at 2.25–2.31 Å, 5 Y at 2.98–3.31 Å, 2 Co at 3.41 Å
   Si: 3 Co at 2.25–2.34 Å, 2 Si at 2.49 Å, 4 Y at 2.83–3.07 Å
   Si: 3 Co at 2.30–2.53 Å, 2 Si at 2.49 Å, 4 Y at 3.05 Å
   Si: 4 Co at 2.31 Å, 4 Y at 3.01 Å